## Crystal structure (computed, ±0.07 eV/atom)

AcGe3
Space group P6_3/mmc (No. 194), 8 atoms in the conventional cell
Cell: a = 6.492 Å, c = 5.011 Å
Ac ×2 at 0.3333 0.6667 0.7500; neighbours 12 Ge at 3.26–3.34 Å, 8 Ac at 4.51–5.01 Å
Ge ×6 at 0.1369 0.2738 0.2500; neighbours 2 Ge at 2.67 Å, 4 Ac at 3.26–3.34 Å
Volume 91.5 Å³ per formula unit, formation energy -0.443 eV/atom
Same arrangement of atoms: EuGe3